# Reaction energies between solids at 0 K (calculated)

2 La2Se3 + Hf3N4 -> 4 LaN + 3 HfSe2   991 ± 60 kJ/mol
BaS + CdCl2 -> BaCl2 + CdS   −152 ± 11 kJ/mol
AlF3 + GaBr3 -> AlBr3 + GaF3   256 ± 6 kJ/mol
K3N + NdBr3 -> 3 KBr + NdN   −810 ± 30 kJ/mol
2 Ca3N2 + 3 ZrTe2 -> 6 CaTe + Zr3N4   −1625 ± 60 kJ/mol
3 ZnF2 + 2 LaBr3 -> 3 ZnBr2 + 2 LaF3   −323 ± 12 kJ/mol
3 CdF2 + 2 AlBr3 -> 3 CdBr2 + 2 AlF3   −835 ± 12 kJ/mol
3 BeI2 + Y2Te3 -> 3 BeTe + 2 YI3   −144 ± 40 kJ/mol
BeCl2 + CaSe -> BeSe + CaCl2   −57 ± 14 kJ/mol
3 CaTe + 2 NdI3 -> 3 CaI2 + Nd2Te3   −159 ± 40 kJ/mol